Polymorphs of ZrTi (calculated, ±7 meV/atom)

a) P-6m2, 40.9 Å³ per formula unit, relative energy 0 meV/atom; a = 3.104 Å, c = 4.899 Å
   Zr (0.000, 0.000, 0.000): 6 Ti at 3.04 Å, 6 Zr at 3.10 Å
   Ti (0.333, 0.667, 0.500): 6 Zr at 3.04 Å, 6 Ti at 3.10 Å
b) P4/mmm, 40.5 Å³ per formula unit, relative energy 20 meV/atom; a = 3.083 Å, c = 4.265 Å
   Zr (0.000, 0.000, 0.500): 8 Ti at 3.05 Å, 10 Zr at 3.08–4.36 Å
   Ti (0.500, 0.500, 0.000): 8 Zr at 3.05 Å, 4 Ti at 3.08 Å